## Relaxed crystal structures (calculated, machine-learned potential, ±3 kJ/mol per atom)

Cs2PdI6
Space group I4/mmm (No. 139), 18 atoms in the conventional cell
Cell: a = 8.870 Å, c = 9.108 Å
Cs ×4; neighbours 12 I at 3.91–4.52 Å
Pd ×2; neighbours 6 I at 2.62–3.16 Å
I ×8; neighbours 1 Pd at 2.62 Å, 4 Cs at 3.91 Å
I ×4; neighbours 1 I at 2.79 Å, 1 Pd at 3.16 Å, 4 Cs at 4.52 Å
Volume 358.3 Å³ per formula unit, formation energy -799 kJ/mol

Cs2Pr10Ru2I17
Space group C2/m (No. 12), 62 atoms in the conventional cell
Cell: a = 13.602 Å, b = 18.229 Å, c = 9.902 Å, β = 96.06 °
Cs ×4; neighbours 12 I at 4.05–4.40 Å
Pr ×8; neighbours 5 I at 3.19–3.35 Å
Pr ×4; neighbours 5 I at 3.15–3.33 Å
Pr ×4; neighbours 4 I at 3.22–3.35 Å
Pr ×4; neighbours 5 I at 3.14–3.34 Å
Ru ×4
I ×8; neighbours 2 Pr at 3.14–3.19 Å, 2 Cs at 4.21–4.23 Å
I ×8; neighbours 3 Pr at 3.15–3.35 Å, 1 Cs at 4.40 Å
I ×4; neighbours 3 Pr at 3.19–3.33 Å, 2 Cs at 4.34 Å
I ×8; neighbours 3 Pr at 3.22–3.23 Å, 1 Cs at 4.05 Å
I ×4; neighbours 3 Pr at 3.23–3.35 Å, 2 Cs at 4.32 Å
I ×2; neighbours 4 Pr at 3.17–3.24 Å
Volume 1220.8 Å³ per formula unit, formation energy -4251 kJ/mol

CsRbI2
Space group Imm2 (No. 44), 8 atoms in the conventional cell
Cell: a = 5.049 Å, b = 9.352 Å, c = 8.712 Å
Cs ×2; neighbours 6 I at 3.73–3.75 Å
Rb ×2; neighbours 6 I at 3.70–3.75 Å
I ×4; neighbours 3 Rb at 3.70–3.75 Å, 3 Cs at 3.73–3.75 Å
Volume 205.7 Å³ per formula unit, formation energy -660 kJ/mol

Cs2RbScI6
Space group Fm-3m (No. 225), 40 atoms in the conventional cell
Cell: a = 12.413 Å
Cs ×8; neighbours 12 I at 4.40 Å
Rb ×4; neighbours 6 I at 3.36 Å
Sc ×4; neighbours 6 I at 2.85 Å
I ×24; neighbours 1 Sc at 2.85 Å, 1 Rb at 3.36 Å, 4 Cs at 4.40 Å
Volume 478.1 Å³ per formula unit, formation energy -1557 kJ/mol

CsRe6Se8I3
Space group P2_1/c (No. 14), 72 atoms in the conventional cell
Cell: a = 6.535 Å, b = 19.568 Å, c = 16.315 Å, β = 106.49 °
Cs ×4; neighbours 6 I at 3.89–4.76 Å, 6 Se at 3.91–4.55 Å
Re ×4; neighbours 5 Se at 2.51–2.62 Å, 4 Re at 2.61 Å
Re ×4; neighbours 4 Se at 2.50 Å, 4 Re at 2.61–2.67 Å, 1 I at 2.75 Å
Re ×4; neighbours 5 Se at 2.50–2.62 Å, 4 Re at 2.61 Å
Re ×4; neighbours 4 Se at 2.50 Å, 4 Re at 2.61–2.67 Å, 1 I at 2.81 Å
Re ×4; neighbours 4 Se at 2.50 Å, 4 Re at 2.61–2.66 Å, 1 I at 2.75 Å
Re ×4; neighbours 4 Se at 2.50–2.52 Å, 4 Re at 2.62–2.66 Å, 1 I at 2.80 Å
Se ×4; neighbours 4 Re at 2.50–2.62 Å
Se ×4; neighbours 3 Re at 2.51 Å, 1 Cs at 3.91 Å
Se ×4; neighbours 3 Re at 2.51 Å, 1 Cs at 3.98 Å
Se ×4; neighbours 4 Re at 2.50–2.62 Å
Se ×4; neighbours 3 Re at 2.51 Å, 1 Cs at 4.06 Å
Se ×4; neighbours 3 Re at 2.50 Å, 1 Cs at 4.53 Å
Se ×4; neighbours 3 Re at 2.50 Å, 1 Cs at 4.55 Å
Se ×4; neighbours 3 Re at 2.51 Å, 1 Cs at 3.98 Å
I ×4; neighbours 2 Re at 2.80 Å, 2 Cs at 4.14–4.76 Å
I ×4; neighbours 1 Re at 2.75 Å, 2 Cs at 3.91–3.93 Å
I ×4; neighbours 1 Re at 2.75 Å, 2 Cs at 3.89–3.92 Å
Volume 500.1 Å³ per formula unit, formation energy -1001 kJ/mol

Cs3SbI6
Space group Fm-3m (No. 225), 40 atoms in the conventional cell
Cell: a = 12.906 Å
Cs ×8; neighbours 12 I at 4.57 Å
Cs ×4; neighbours 6 I at 3.49 Å
Sb ×4; neighbours 6 I at 2.97 Å
I ×24; neighbours 1 Sb at 2.97 Å, 5 Cs at 3.49–4.57 Å
Volume 537.4 Å³ per formula unit, formation energy -1084 kJ/mol

Cs2TlSbI6
Space group Fm-3m (No. 225), 40 atoms in the conventional cell
Cell: a = 12.318 Å
Cs ×8; neighbours 12 I at 4.36 Å
Tl ×4; neighbours 6 I at 3.19 Å
Sb ×4; neighbours 6 I at 2.97 Å
I ×24; neighbours 1 Sb at 2.97 Å, 1 Tl at 3.19 Å, 4 Cs at 4.36 Å
Volume 467.3 Å³ per formula unit, formation energy -931 kJ/mol

CsScI3
Space group P-6m2 (No. 187), 10 atoms in the conventional cell
Cell: a = 8.263 Å, c = 6.613 Å
Cs ×1; neighbours 12 I at 4.04–4.13 Å
Cs ×1; neighbours 12 I at 4.06–4.13 Å
Sc ×2; neighbours 6 I at 2.91–2.97 Å
I ×3; neighbours 2 Sc at 2.91 Å, 4 Cs at 4.04–4.13 Å
I ×3; neighbours 2 Sc at 2.97 Å, 4 Cs at 4.06–4.13 Å
Volume 195.5 Å³ per formula unit, formation energy -737 kJ/mol